# Crystal structures (calculated, ±0.7 kcal/mol per atom)

### MgLaS3
Space group P-1 (No. 2), 10 atoms in the conventional cell
Cell: a = 5.277 Å, b = 7.192 Å, c = 7.481 Å, α = 61.83 °, β = 73.84 °, γ = 69.62 °
La ×2; neighbours 7 S at 2.84–3.09 Å
Mg ×2; neighbours 5 S at 2.43–2.79 Å
S ×2; neighbours 1 Mg at 2.43 Å, 3 La at 2.84–2.86 Å
S ×2; neighbours 3 Mg at 2.48–2.79 Å, 2 La at 2.91–2.98 Å
S ×2; neighbours 1 S at 2.10 Å, 1 Mg at 2.52 Å, 2 La at 3.00–3.09 Å
Volume 116.2 Å³ per formula unit, formation energy -216 kcal/mol

### Cu2PbP2O8
Space group Pccn (No. 56), 104 atoms in the conventional cell
Cell: a = 8.008 Å, b = 15.383 Å, c = 10.355 Å
Cu ×8; neighbours 5 O at 1.92–2.16 Å
Cu ×8; neighbours 4 O at 1.90–1.97 Å
P ×8; neighbours 4 O at 1.52–1.56 Å
P ×4; neighbours 4 O at 1.54 Å
P ×4; neighbours 4 O at 1.53–1.55 Å
Pb ×8; neighbours 8 O at 2.42–2.92 Å
O ×8; neighbours 1 P at 1.55 Å, 1 Cu at 2.08 Å, 1 Pb at 2.42 Å
O ×8; neighbours 1 P at 1.54 Å, 1 Cu at 1.95 Å, 1 Pb at 2.59 Å
O ×8; neighbours 1 P at 1.53 Å, 1 Cu at 1.96 Å, 1 Pb at 2.79 Å
O ×8; neighbours 1 P at 1.52 Å, 1 Cu at 1.90 Å
O ×8; neighbours 1 P at 1.56 Å, 2 Cu at 1.97–2.16 Å, 1 Pb at 2.92 Å
O ×8; neighbours 1 P at 1.54 Å, 1 Cu at 1.94 Å, 1 Pb at 2.47 Å
O ×8; neighbours 1 P at 1.55 Å, 1 Cu at 1.93 Å, 2 Pb at 2.65–2.84 Å
O ×8; neighbours 1 P at 1.53 Å, 1 Cu at 1.92 Å, 1 Pb at 2.67 Å
Volume 159.5 Å³ per formula unit, formation energy -567 kcal/mol

---

# Crystal structures (±0.05 eV/atom)

### Zn3Fe2Ge3O12
Space group Ia-3d (No. 230), 160 atoms in the conventional cell
Cell: a = 11.914 Å
Zn ×24 at 0.6250 0.0000 0.2500
Fe ×16 at 0.7500 0.7500 0.7500
Ge ×24 at 0.2500 0.6250 0.5000
O ×96 at 0.5954 0.1941 0.2215
Volume 211.4 Å³ per formula unit, formation energy -1.799 eV/atom
Same arrangement of atoms: Zn3Co2Ge3O12

### Li3N2
Space group P-4m2 (No. 115), 5 atoms in the conventional cell
Cell: a = 3.491 Å, c = 4.583 Å
Li ×1 at 0.5000 0.5000 0.0000
Li ×1 at 0.0000 0.0000 0.0000
Li ×1 at 0.5000 0.5000 0.5000
N ×2 at 0.0000 0.5000 0.7768
Volume 55.9 Å³ per formula unit, formation energy 0.505 eV/atom

### CuH6C2O7
Space group Pcca (No. 54), 64 atoms in the conventional cell
Cell: a = 9.530 Å, b = 6.608 Å, c = 9.933 Å
Cu ×4 at 0.2500 0.5000 0.8556
H ×8 at 0.1215 0.2054 0.7280
H ×8 at 0.2391 0.3032 0.6343
H ×8 at 0.0198 0.9308 0.8238
C ×8 at 0.9757 0.6046 0.9742
O ×8 at 0.0584 0.7000 0.9021
O ×8 at 0.1455 0.3365 0.9904
O ×8 at 0.1751 0.3296 0.7089
O ×4 at 0.0000 0.0249 0.7500
Volume 156.4 Å³ per formula unit, formation energy -1.123 eV/atom

### V2O5
Space group P1 (No. 1), 105 atoms in the conventional cell
Cell: a = 10.406 Å, b = 12.001 Å, c = 12.864 Å, α = 85.99 °, β = 86.86 °, γ = 87.03 °
V: neighbours 4 to 6 O at 1.57–2.52 Å, 0 to 2 V at 2.75–2.83 Å
O: neighbours 1 to 4 V at 1.57–2.52 Å, 0 to 1 O at 1.44 Å
Volume 106.6 Å³ per formula unit, formation energy -2.165 eV/atom